## Relaxed crystal structure (calculated, ±4 kJ/mol per atom)

### K2Pd3US6
Space group Fmmm (No. 69), 96 atoms in the conventional cell
Cell: a = 9.672 Å, b = 13.884 Å, c = 16.685 Å
K ×8 at 0.7500 0.2500 0.2500; neighbours 8 S at 3.15 Å
K ×8 at 0.0000 0.7941 0.5000; neighbours 10 S at 3.51–3.64 Å
U ×8 at 0.5000 0.0000 0.3313; neighbours 6 S at 2.71–2.73 Å
Pd ×16 at 0.8395 0.0000 0.3434; neighbours 4 S at 2.35 Å
Pd ×8 at 0.1755 0.0000 0.0000; neighbours 4 S at 2.34 Å
S ×32 at 0.6914 0.1165 0.3992; neighbours 2 Pd at 2.34 Å, 1 U at 2.71 Å, 3 K at 3.15–3.64 Å
S ×16 at 0.5000 0.1162 0.1990; neighbours 2 Pd at 2.35 Å, 1 U at 2.73 Å, 3 K at 3.17–3.55 Å
Volume 280.1 Å³ per formula unit, formation energy -1267 kJ/mol